# Relaxed crystal structures (calculated, ±0.03 eV/atom)

LiZnSO4F
Space group Pnma (No. 62), 32 atoms in the conventional cell
Cell: a = 7.353 Å, b = 6.294 Å, c = 7.385 Å
Li ×4 at 0.0000 0.0000 0.5000; neighbours 2 F at 2.02 Å, 4 O at 2.04–2.19 Å
Zn ×4 at 0.1411 0.2500 0.7916; neighbours 2 F at 1.98–2.10 Å, 3 O at 1.98–2.01 Å
S ×4 at 0.3670 0.2500 0.3556; neighbours 4 O at 1.46–1.48 Å
O ×8 at 0.1350 0.5626 0.7355; neighbours 1 S at 1.48 Å, 1 Zn at 2.01 Å, 1 Li at 2.04 Å
O ×4 at 0.2046 0.2500 0.4714; neighbours 1 S at 1.47 Å, 2 Li at 2.19 Å
O ×4 at 0.0334 0.2500 0.0371; neighbours 1 S at 1.46 Å, 1 Zn at 1.98 Å
F ×4 at 0.4005 0.2500 0.8611; neighbours 2 Zn at 1.98–2.10 Å, 2 Li at 2.02 Å
Volume 85.4 Å³ per formula unit, formation energy −2.099 eV/atom

Na3CoBAsO7
Space group P2_1/m (No. 11), 26 atoms in the conventional cell
Cell: a = 5.203 Å, b = 6.409 Å, c = 8.920 Å, β = 92.50 °
Na ×2 at 0.2311 0.2500 0.0751; neighbours 6 O at 2.32–2.84 Å
Na ×4 at 0.7528 0.0053 0.2522; neighbours 7 O at 2.24–2.92 Å
Co ×2 at 0.2166 0.7500 0.3276; neighbours 6 O at 1.88–1.99 Å
B ×2 at 0.2798 0.7500 0.0705; neighbours 3 O at 1.33–1.40 Å
As ×2 at 0.2835 0.2500 0.4266; neighbours 4 O at 1.66–1.69 Å
O ×2 at 0.6845 0.2500 0.0762; neighbours 1 B at 1.33 Å, 4 Na at 2.24–2.84 Å
O ×2 at 0.0422 0.7500 0.1372; neighbours 1 B at 1.40 Å, 1 Co at 1.89 Å, 3 Na at 2.32–2.48 Å
O ×2 at 0.4714 0.7500 0.1841; neighbours 1 B at 1.39 Å, 1 Co at 1.88 Å, 3 Na at 2.26–2.84 Å
O ×2 at 0.6032 0.2500 0.4706; neighbours 1 As at 1.69 Å, 1 Co at 1.99 Å, 2 Na at 2.64 Å
O ×2 at 0.8794 0.7500 0.4178; neighbours 1 As at 1.66 Å, 1 Co at 1.96 Å, 2 Na at 2.28 Å
O ×4 at 0.2079 0.0503 0.3090; neighbours 1 As at 1.69 Å, 1 Co at 1.93 Å, 3 Na at 2.42–2.92 Å
Volume 148.6 Å³ per formula unit, formation energy −1.951 eV/atom

Fe5O7
Space group Cmcm (No. 63), 48 atoms in the conventional cell
Cell: a = 2.912 Å, b = 9.800 Å, c = 18.660 Å
Fe ×8 at 0.0000 0.2609 0.5768; neighbours 6 O at 1.85–2.13 Å
Fe ×4 at 0.0000 0.0000 0.5000; neighbours 6 O at 2.09 Å
Fe ×8 at 0.0000 0.4802 0.1633; neighbours 5 O at 1.77–2.21 Å
O ×8 at 0.5000 0.1450 0.9739; neighbours 5 Fe at 2.08–2.13 Å
O ×8 at 0.0000 0.1469 0.8438; neighbours 3 Fe at 1.85–1.92 Å
O ×8 at 0.5000 0.4008 0.9002; neighbours 5 Fe at 2.05–2.21 Å
O ×4 at 0.0000 0.4459 0.7500; neighbours 2 Fe at 1.77 Å
Volume 133.1 Å³ per formula unit, formation energy −1.513 eV/atom